Relaxed crystal structures (computed, ±0.05 eV/atom)

### Li2NiSi2O6
Space group P-1 (No. 2), 22 atoms in the conventional cell
Cell: a = 5.327 Å, b = 5.583 Å, c = 9.173 Å, α = 89.57 °, β = 85.70 °, γ = 63.95 °
Li ×2 at 0.6856 0.5630 0.8926; neighbours 4 O at 1.93–2.34 Å
Li ×2 at 0.3538 0.3042 0.3750; neighbours 4 O at 1.92–2.14 Å
Si ×2 at 0.0647 0.1516 0.6286; neighbours 4 O at 1.60–1.66 Å
Si ×2 at 0.9325 0.1971 0.1405; neighbours 4 O at 1.61–1.66 Å
Ni ×2 at 0.4990 0.2105 0.7577; neighbours 4 O at 1.97–2.00 Å
O ×2 at 0.2428 0.9077 0.7391; neighbours 2 Si at 1.66 Å, 1 Li at 2.14 Å
O ×1 at 0.0000 0.0000 0.5000; neighbours 2 Si at 1.60 Å
O ×1 at 0.0000 0.0000 0.0000; neighbours 2 Si at 1.61 Å
O ×2 at 0.7727 0.3541 0.7130; neighbours 1 Si at 1.61 Å, 2 Li at 1.92 Å, 1 Ni at 1.97 Å
O ×2 at 0.2241 0.1580 0.2009; neighbours 1 Si at 1.61 Å, 1 Ni at 1.99 Å, 2 Li at 1.99–2.09 Å
O ×2 at 0.2768 0.2767 0.5827; neighbours 1 Si at 1.60 Å, 1 Li at 1.94 Å, 1 Ni at 2.00 Å
O ×2 at 0.7246 0.4957 0.0993; neighbours 1 Si at 1.61 Å, 2 Li at 1.94–2.34 Å, 1 Ni at 1.98 Å
Volume 122.2 Å³ per formula unit, formation energy -2.573 eV/atom

---

### LiAu
Space group Pm-3m (No. 221), 2 atoms in the conventional cell
Cell: a = 3.054 Å
Li ×1 at 0.0000 0.0000 0.0000; neighbours 8 Au at 2.64 Å, 6 Li at 3.05 Å
Au ×1 at 0.5000 0.5000 0.5000; neighbours 8 Li at 2.64 Å, 6 Au at 3.05 Å
Volume 28.5 Å³ per formula unit, formation energy -0.416 eV/atom
Same arrangement of atoms: CuZn, VCo, LuPd, MgCr